Relaxed crystal structures (calculated, ±5 kJ/mol per atom)

### K2MgNd2S4O16
Space group P1 (No. 1), 25 atoms in the conventional cell
Cell: a = 5.780 Å, b = 6.778 Å, c = 9.970 Å, α = 72.15 °, β = 85.79 °, γ = 89.32 °
K ×1 at 0.7124 0.0825 0.7204
K ×1 at 0.3034 0.8923 0.2878
Nd ×1 at 0.2442 0.6459 0.7167
Nd ×1 at 0.7647 0.3636 0.2778
Mg ×1 at 0.1954 0.0918 0.9500
S ×1 at 0.2312 0.5260 0.1187
S ×1 at 0.7677 0.7840 0.4573
S ×1 at 0.7759 0.4611 0.8787
S ×1 at 0.2368 0.2247 0.5377
O ×1 at 0.7334 0.3736 0.0310
O ×1 at 0.2103 0.0236 0.6518
O ×1 at 0.7908 0.9822 0.3415
O ×1 at 0.9917 0.7374 0.5210
O ×1 at 0.3042 0.3842 0.5991
O ×1 at 0.4384 0.5694 0.1824
O ×1 at 0.9765 0.3502 0.8293
O ×1 at 0.1632 0.3042 0.1759
O ×1 at 0.0122 0.2731 0.4756
O ×1 at 0.5764 0.4303 0.8044
O ×1 at 0.8470 0.6809 0.8333
O ×1 at 0.2723 0.5867 0.9654
O ×1 at 0.0344 0.6404 0.1627
O ×1 at 0.6992 0.6212 0.3996
O ×1 at 0.4211 0.2072 0.4327
O ×1 at 0.5849 0.8030 0.5637
Volume 370.8 Å³ per formula unit, formation energy -5208 kJ/mol

### NaPt3O4
Space group Pm-3n (No. 223), 16 atoms in the conventional cell
Cell: a = 5.665 Å
Na ×2 at 0.0000 0.0000 0.0000
Pt ×6 at 0.2500 0.5000 0.0000
O ×8 at 0.2500 0.7500 0.7500
Volume 90.9 Å³ per formula unit, formation energy -654 kJ/mol

### NdP4NO12
Space group C2/c (No. 15), 72 atoms in the conventional cell
Cell: a = 7.788 Å, b = 12.250 Å, c = 10.374 Å, β = 111.27 °
Nd ×4 at 0.5000 0.3850 0.7500
P ×8 at 0.7150 0.9782 0.9346
P ×8 at 0.4601 0.1713 0.5029
N ×4 at 0.5000 0.6827 0.7500
O ×8 at 0.1385 0.0019 0.9279
O ×8 at 0.7157 0.8052 0.6126
O ×8 at 0.4381 0.0708 0.5933
O ×8 at 0.4491 0.2613 0.8997
O ×8 at 0.7680 0.9693 0.8118
O ×8 at 0.6052 0.8710 0.9402
Volume 230.6 Å³ per formula unit, formation energy -3704 kJ/mol

### Mg16TcAl12
Space group R3m (No. 160), 87 atoms in the conventional cell
Cell: a = 14.424 Å, c = 9.328 Å
Mg ×9 at 0.8660 0.1340 0.4525
Mg ×9 at 0.7859 0.2141 0.2211
Mg ×9 at 0.0878 0.9122 0.4846
Mg ×3 at 0.0000 0.0000 0.9904
Mg ×18 at 0.3163 0.9583 0.3644
Al ×9 at 0.2034 0.7966 0.6068
Al ×9 at 0.9362 0.0638 0.7160
Al ×18 at 0.1812 0.9999 0.1848
Tc ×3 at 0.0000 0.0000 0.2720
Volume 560.2 Å³ per formula unit, formation energy -45 kJ/mol

### K8MgCo2Mo8O30
Space group P1 (No. 1), 49 atoms in the conventional cell
Cell: a = 8.077 Å, b = 10.165 Å, c = 10.301 Å, α = 61.02 °, β = 88.92 °, γ = 89.72 °
K ×1 at 0.1397 0.0913 0.5755
K ×1 at 0.1325 0.6018 0.3028
K ×1 at 0.8659 0.3973 0.6926
K ×1 at 0.0057 0.0070 0.9915
K ×1 at 0.9163 0.8804 0.3981
K ×1 at 0.8686 0.7059 0.9149
K ×1 at 0.1369 0.2889 0.1087
K ×1 at 0.5286 0.0066 0.9988
Mg ×1 at 0.6504 0.1022 0.3550
Co ×1 at 0.4492 0.3368 0.3294
Co ×1 at 0.5380 0.6795 0.6615
Mo ×1 at 0.3712 0.9480 0.3304
Mo ×1 at 0.6226 0.0321 0.6652
Mo ×1 at 0.3643 0.3350 0.6698
Mo ×1 at 0.1603 0.6554 0.6774
Mo ×1 at 0.6320 0.6825 0.3252
Mo ×1 at 0.8422 0.3442 0.3322
Mo ×1 at 0.3603 0.6737 0.9902
Mo ×1 at 0.6359 0.3431 0.0012
O ×1 at 0.6365 0.5044 0.3304
O ×1 at 0.3565 0.6674 0.8169
O ×1 at 0.4265 0.7562 0.2812
O ×1 at 0.3316 0.4894 0.1456
O ×1 at 0.8970 0.1576 0.3477
O ×1 at 0.3844 0.1202 0.3616
O ×1 at 0.5582 0.2483 0.7212
O ×1 at 0.3258 0.3626 0.4878
O ×1 at 0.0752 0.5070 0.8383
O ×1 at 0.6607 0.8970 0.6032
O ×1 at 0.6399 0.3268 0.1881
O ×1 at 0.3497 0.7999 0.5313
O ×1 at 0.5953 0.9740 0.2741
O ×1 at 0.5521 0.7360 0.0104
O ×1 at 0.9439 0.3428 0.4821
O ×1 at 0.0531 0.8112 0.6640
O ×1 at 0.2049 0.2190 0.7834
O ×1 at 0.4277 0.9889 0.7471
O ×1 at 0.0732 0.6293 0.5372
O ×1 at 0.7958 0.7865 0.2047
O ×1 at 0.2021 0.9924 0.2129
O ×1 at 0.3694 0.5097 0.6745
O ×1 at 0.6685 0.5279 0.8489
O ×1 at 0.6340 0.2055 0.4815
O ×1 at 0.4463 0.2754 0.9859
O ×1 at 0.6789 0.6527 0.5061
O ×1 at 0.1989 0.7831 0.0017
O ×1 at 0.7765 0.0058 0.7925
O ×1 at 0.9395 0.4777 0.1673
O ×1 at 0.7886 0.2272 0.9898
Volume 739.6 Å³ per formula unit, formation energy -9743 kJ/mol

### MgCo5NiO12
Space group P1 (No. 1), 19 atoms in the conventional cell
Cell: a = 4.828 Å, b = 4.828 Å, c = 9.300 Å, α = 84.96 °, β = 80.06 °, γ = 60.00 °
Mg ×1 at 0.0868 0.6573 0.7523
Co ×1 at 0.1803 0.6586 0.4711
Co ×1 at 0.6638 0.6574 0.0169
Co ×1 at 0.3347 0.3219 0.0169
Co ×1 at 0.8410 0.3253 0.4888
Co ×1 at 0.5075 0.9920 0.4888
Ni ×1 at 0.0003 0.9924 0.0137
O ×1 at 0.9665 0.6581 0.1166
O ×1 at 0.3596 0.6579 0.9053
O ×1 at 0.2087 0.3147 0.3846
O ×1 at 0.5530 0.6590 0.3846
O ×1 at 0.4578 0.3399 0.5940
O ×1 at 0.1396 0.9765 0.5939
O ×1 at 0.8211 0.6582 0.5940
O ×1 at 0.6331 0.3233 0.1161
O ×1 at 0.2996 0.9898 0.1163
O ×1 at 0.0360 0.3331 0.9058
O ×1 at 0.7128 0.9813 0.9052
O ×1 at 0.8644 0.0032 0.3850
Volume 184.9 Å³ per formula unit, formation energy -2259 kJ/mol